## Relaxed crystal structures (calculated, machine-learned potential, ±0.7 kcal/mol per atom)

Li3Mn4B4O12
Space group P-1 (No. 2), 46 atoms in the conventional cell
Cell: a = 5.761 Å, b = 8.926 Å, c = 9.603 Å, α = 80.86 °, β = 79.96 °, γ = 77.27 °
Li ×2 at 0.5685 0.2185 0.5877; neighbours 4 O at 1.87–1.97 Å
Li ×2 at 0.6419 0.2858 0.1690; neighbours 4 O at 1.90–1.97 Å
Li ×2 at 0.1030 0.2152 0.0951; neighbours 4 O at 1.87–2.06 Å
Mn ×2 at 0.6805 0.5573 0.5854; neighbours 5 O at 2.07–2.23 Å
Mn ×2 at 0.8616 0.4522 0.8849; neighbours 5 O at 2.04–2.26 Å
Mn ×2 at 0.5937 0.9422 0.1430; neighbours 5 O at 1.88–2.10 Å
Mn ×2 at 0.8808 0.0274 0.3622; neighbours 6 O at 2.09–2.68 Å
B ×2 at 0.8674 0.1163 0.9101; neighbours 3 O at 1.34–1.43 Å
B ×2 at 0.6014 0.6170 0.1462; neighbours 3 O at 1.38 Å
B ×2 at 0.6548 0.8952 0.6121; neighbours 3 O at 1.35–1.39 Å
B ×2 at 0.1252 0.6313 0.6448; neighbours 3 O at 1.38 Å
O ×2 at 0.7816 0.6145 0.0305; neighbours 1 B at 1.38 Å, 1 Li at 1.95 Å, 2 Mn at 2.09–2.26 Å
O ×2 at 0.6929 0.3779 0.4694; neighbours 1 B at 1.38 Å, 1 Li at 1.87 Å, 2 Mn at 2.07–2.23 Å
O ×2 at 0.7680 0.0213 0.5820; neighbours 1 B at 1.39 Å, 1 Li at 1.88 Å, 2 Mn at 2.09–2.12 Å
O ×2 at 0.8146 0.2340 0.9885; neighbours 1 B at 1.34 Å, 2 Li at 1.91–2.06 Å, 1 Mn at 2.09 Å
O ×2 at 0.5373 0.7444 0.2197; neighbours 1 B at 1.38 Å, 1 Mn at 1.88 Å, 1 Li at 1.90 Å
O ×2 at 0.6918 0.7935 0.5160; neighbours 1 B at 1.35 Å, 1 Li at 1.97 Å, 2 Mn at 2.12–2.68 Å
O ×2 at 0.7147 0.0069 0.9273; neighbours 1 B at 1.43 Å, 2 Mn at 1.94–2.10 Å, 1 Li at 2.05 Å
O ×2 at 0.4836 0.4958 0.1912; neighbours 1 B at 1.38 Å, 1 Li at 1.92 Å, 2 Mn at 2.17–2.21 Å
O ×2 at 0.5132 0.1119 0.2650; neighbours 1 B at 1.39 Å, 1 Li at 1.90 Å, 2 Mn at 1.99–2.38 Å
O ×2 at 0.0051 0.4851 0.3222; neighbours 1 B at 1.38 Å, 2 Mn at 2.04–2.09 Å
O ×2 at 0.0800 0.7491 0.7284; neighbours 1 B at 1.38 Å, 2 Li at 1.87–1.97 Å, 1 Mn at 2.09 Å
O ×2 at 0.0818 0.0830 0.8200; neighbours 1 B at 1.38 Å, 2 Mn at 1.92–2.10 Å
Volume 235.3 Å³ per formula unit, formation energy -1287 kcal/mol

---

LiMn2B2O6
Space group P1 (No. 1), 33 atoms in the conventional cell
Cell: a = 5.190 Å, b = 5.682 Å, c = 13.031 Å, α = 98.21 °, β = 90.19 °, γ = 113.57 °
Li ×1 at 0.1036 0.9801 0.3103; neighbours 4 O at 1.84–2.05 Å
Li ×1 at 0.5761 0.3559 0.0202; neighbours 4 O at 1.88–1.97 Å
Li ×1 at 0.9153 0.0296 0.6838; neighbours 4 O at 1.89–2.05 Å
Mn ×1 at 0.5627 0.9234 0.1900; neighbours 5 O at 2.03–2.18 Å
Mn ×1 at 0.0992 0.3736 0.1365; neighbours 5 O at 1.90–1.99 Å
Mn ×1 at 0.7684 0.7086 0.4535; neighbours 5 O at 1.89–2.11 Å
Mn ×1 at 0.2406 0.2983 0.5344; neighbours 5 O at 2.03–2.21 Å
Mn ×1 at 0.8954 0.6301 0.8737; neighbours 5 O at 2.06–2.21 Å
Mn ×1 at 0.4267 0.0582 0.8012; neighbours 5 O at 1.89–2.07 Å
B ×1 at 0.3441 0.8455 0.5804; neighbours 3 O at 1.37–1.39 Å
B ×1 at 0.9910 0.8259 0.0954; neighbours 3 O at 1.33–1.42 Å
B ×1 at 0.6688 0.4803 0.2378; neighbours 3 O at 1.36–1.40 Å
B ×1 at 0.3240 0.5076 0.7615; neighbours 3 O at 1.34–1.40 Å
B ×1 at 0.9912 0.1630 0.9142; neighbours 3 O at 1.36–1.40 Å
B ×1 at 0.6762 0.1698 0.4123; neighbours 3 O at 1.34–1.41 Å
O ×1 at 0.1090 0.8974 0.5662; neighbours 1 B at 1.38 Å, 1 Li at 2.05 Å, 2 Mn at 2.11–2.20 Å
O ×1 at 0.1800 0.7156 0.1091; neighbours 1 B at 1.38 Å, 2 Mn at 1.90–2.05 Å
O ×1 at 0.0112 0.0347 0.1733; neighbours 1 B at 1.42 Å, 2 Mn at 1.93–2.18 Å, 1 Li at 1.95 Å
O ×1 at 0.5284 0.9579 0.6660; neighbours 1 B at 1.37 Å, 1 Li at 1.89 Å, 1 Mn at 1.92 Å
O ×1 at 0.7803 0.7272 0.0217; neighbours 1 B at 1.33 Å, 1 Li at 1.94 Å, 1 Mn at 2.08 Å
O ×1 at 0.4077 0.6853 0.5036; neighbours 1 B at 1.39 Å, 2 Mn at 1.94–2.12 Å
O ×1 at 0.4415 0.5399 0.2276; neighbours 1 B at 1.36 Å, 2 Mn at 1.94–2.14 Å
O ×1 at 0.3169 0.7172 0.8311; neighbours 1 B at 1.40 Å, 2 Mn at 1.89–2.14 Å
O ×1 at 0.8737 0.6107 0.3162; neighbours 1 B at 1.37 Å, 1 Mn at 1.94 Å, 1 Li at 1.97 Å
O ×1 at 0.1373 0.3925 0.6799; neighbours 1 B at 1.34 Å, 1 Li at 1.93 Å, 1 Mn at 2.03 Å
O ×1 at 0.7083 0.3135 0.1553; neighbours 1 B at 1.40 Å, 2 Mn at 1.94–2.15 Å, 1 Li at 1.97 Å
O ×1 at 0.5190 0.4120 0.7884; neighbours 1 B at 1.39 Å, 2 Mn at 1.90–2.06 Å
O ×1 at 0.6712 0.3710 0.4868; neighbours 1 B at 1.40 Å, 2 Mn at 1.89–2.21 Å
O ×1 at 0.1852 0.2469 0.9962; neighbours 1 B at 1.36 Å, 1 Li at 1.88 Å, 1 Mn at 1.99 Å
O ×1 at 0.4846 0.0737 0.3316; neighbours 1 B at 1.34 Å, 1 Li at 1.84 Å, 1 Mn at 2.03 Å
O ×1 at 0.0276 0.0070 0.8272; neighbours 1 B at 1.40 Å, 1 Li at 1.99 Å, 2 Mn at 2.01–2.15 Å
O ×1 at 0.7658 0.2318 0.9102; neighbours 1 B at 1.38 Å, 1 Li at 1.95 Å, 2 Mn at 2.07–2.21 Å
O ×1 at 0.8802 0.0701 0.4273; neighbours 1 B at 1.41 Å, 2 Mn at 1.98–2.16 Å, 1 Li at 2.05 Å
Volume 115.9 Å³ per formula unit, formation energy -602 kcal/mol

---

Li5Mn6B6O18
Space group P1 (No. 1), 35 atoms in the conventional cell
Cell: a = 5.168 Å, b = 5.801 Å, c = 11.991 Å, α = 90.92 °, β = 100.83 °, γ = 90.74 °
Li ×1 at 0.9082 0.1997 0.4809; neighbours 4 O at 1.87–1.99 Å
Li ×1 at 0.7725 0.4633 0.8504; neighbours 4 O at 1.85–2.01 Å
Li ×1 at 0.2296 0.5083 0.1527; neighbours 4 O at 1.90–1.95 Å
Li ×1 at 0.1030 0.7963 0.5086; neighbours 4 O at 1.91–2.05 Å
Li ×1 at 0.5635 0.8570 0.8135; neighbours 4 O at 1.85–2.03 Å
Mn ×1 at 0.0393 0.0308 0.7239; neighbours 5 O at 2.08–2.31 Å
Mn ×1 at 0.2976 0.2689 0.9627; neighbours 5 O at 2.06–2.24 Å
Mn ×1 at 0.3873 0.3730 0.3850; neighbours 5 O at 1.92–2.04 Å
Mn ×1 at 0.6424 0.6279 0.6124; neighbours 5 O at 2.04–2.22 Å
Mn ×1 at 0.6833 0.7058 0.0509; neighbours 5 O at 2.08–2.25 Å
Mn ×1 at 0.9666 0.9938 0.2608; neighbours 6 O at 2.07–2.56 Å
B ×1 at 0.4746 0.1327 0.6011; neighbours 3 O at 1.36–1.40 Å
B ×1 at 0.8311 0.1961 0.0617; neighbours 3 O at 1.37 Å
B ×1 at 0.8238 0.4953 0.2767; neighbours 3 O at 1.37 Å
B ×1 at 0.1984 0.5205 0.7290; neighbours 3 O at 1.37–1.39 Å
B ×1 at 0.1370 0.7858 0.9376; neighbours 3 O at 1.37–1.40 Å
B ×1 at 0.5289 0.8772 0.3957; neighbours 3 O at 1.35–1.42 Å
O ×1 at 0.3595 0.0477 0.3481; neighbours 1 B at 1.39 Å, 2 Mn at 1.93–2.12 Å
O ×1 at 0.6900 0.0438 0.1149; neighbours 1 B at 1.38 Å, 2 Mn at 2.07–2.09 Å
O ×1 at 0.2077 0.1120 0.5842; neighbours 1 B at 1.36 Å, 2 Li at 1.87–2.05 Å, 1 Mn at 2.09 Å
O ×1 at 0.0991 0.2054 0.0941; neighbours 1 B at 1.37 Å, 1 Li at 1.95 Å, 2 Mn at 2.07–2.56 Å
O ×1 at 0.5933 0.2892 0.5379; neighbours 1 B at 1.40 Å, 1 Li at 1.95 Å, 2 Mn at 2.01–2.14 Å
O ×1 at 0.9850 0.3580 0.3533; neighbours 1 B at 1.39 Å, 1 Li at 1.90 Å, 2 Mn at 2.04–2.36 Å
O ×1 at 0.6957 0.3428 0.9827; neighbours 1 B at 1.38 Å, 1 Li at 1.85 Å, 2 Mn at 2.06–2.25 Å
O ×1 at 0.0789 0.3716 0.7936; neighbours 1 B at 1.38 Å, 1 Li at 1.92 Å, 2 Mn at 2.13–2.22 Å
O ×1 at 0.5543 0.4799 0.2644; neighbours 1 B at 1.37 Å, 1 Mn at 1.92 Å, 1 Li at 1.95 Å
O ×1 at 0.4672 0.5388 0.7449; neighbours 1 B at 1.37 Å, 2 Li at 1.89–2.03 Å, 1 Mn at 2.04 Å
O ×1 at 0.9363 0.6376 0.2078; neighbours 1 B at 1.37 Å, 1 Li at 1.92 Å, 2 Mn at 2.13–2.15 Å
O ×1 at 0.2798 0.6409 0.0142; neighbours 1 B at 1.37 Å, 1 Li at 1.90 Å, 2 Mn at 2.08–2.24 Å
O ×1 at 0.0452 0.6606 0.6503; neighbours 1 B at 1.39 Å, 1 Li at 1.96 Å, 2 Mn at 2.05–2.31 Å
O ×1 at 0.4100 0.6910 0.4447; neighbours 1 B at 1.42 Å, 2 Mn at 1.96–2.18 Å, 1 Li at 1.99 Å
O ×1 at 0.8678 0.7821 0.9136; neighbours 1 B at 1.37 Å, 2 Li at 1.85–2.01 Å, 1 Mn at 2.10 Å
O ×1 at 0.7935 0.8960 0.4081; neighbours 1 B at 1.35 Å, 2 Li at 1.91–1.99 Å, 1 Mn at 2.20 Å
O ×1 at 0.2703 0.9371 0.8777; neighbours 1 B at 1.40 Å, 1 Li at 1.88 Å, 2 Mn at 2.08–2.15 Å
O ×1 at 0.6341 0.9900 0.6739; neighbours 1 B at 1.38 Å, 1 Li at 1.95 Å, 2 Mn at 2.08–2.22 Å
Volume 353.0 Å³ per formula unit, formation energy -1971 kcal/mol

* * *

## Relaxed crystal structures (±3 kJ/mol per atom)

### Li7Mn8B8O24
Space group P1 (No. 1), 47 atoms in the conventional cell
Cell: a = 5.208 Å, b = 8.904 Å, c = 11.284 Å, α = 113.00 °, β = 101.16 °, γ = 90.22 °
Li ×1 at 0.9153 0.0663 0.1589
Li ×1 at 0.8576 0.7175 0.4223
Li ×1 at 0.4201 0.5655 0.1605
Li ×1 at 0.6175 0.4481 0.9008
Li ×1 at 0.3653 0.2082 0.4216
Li ×1 at 0.1820 0.3563 0.6648
Li ×1 at 0.1280 0.9585 0.9181
Mn ×1 at 0.9007 0.7208 0.1264
Mn ×1 at 0.8558 0.3608 0.3863
Mn ×1 at 0.6674 0.1275 0.6288
Mn ×1 at 0.4055 0.2276 0.1348
Mn ×1 at 0.6181 0.7757 0.8704
Mn ×1 at 0.3493 0.8455 0.3783
Mn ×1 at 0.1465 0.6717 0.6358
Mn ×1 at 0.1071 0.2820 0.8830
B ×1 at 0.8891 0.3881 0.1234
B ×1 at 0.8607 0.0135 0.3785
B ×1 at 0.6450 0.4742 0.6271
B ×1 at 0.3975 0.8887 0.1239
B ×1 at 0.6105 0.1054 0.8729
B ×1 at 0.3531 0.5162 0.3764
B ×1 at 0.1315 0.9979 0.6230
B ×1 at 0.1136 0.6112 0.8746
O ×1 at 0.9909 0.1340 0.3622
O ×1 at 0.9404 0.8569 0.3394
O ×1 at 0.8098 0.2796 0.1720
O ×1 at 0.9779 0.8687 0.6102
O ×1 at 0.7237 0.4958 0.0975
O ×1 at 0.8944 0.4641 0.5972
O ×1 at 0.6423 0.8835 0.0932
O ×1 at 0.8770 0.6154 0.9139
O ×1 at 0.6374 0.0438 0.4350
O ×1 at 0.7754 0.9960 0.8881
O ×1 at 0.5001 0.6276 0.3550
O ×1 at 0.6874 0.2151 0.8188
O ×1 at 0.4381 0.3604 0.3492
O ×1 at 0.5377 0.6212 0.6672
O ×1 at 0.5070 0.3332 0.6127
O ×1 at 0.3112 0.7736 0.1656
O ×1 at 0.2400 0.0081 0.1136
O ×1 at 0.3710 0.9797 0.5872
O ×1 at 0.1366 0.3834 0.0931
O ×1 at 0.3740 0.1230 0.9125
O ×1 at 0.1195 0.5556 0.4174
O ×1 at 0.2578 0.4790 0.8597
O ×1 at 0.2020 0.7390 0.8478
O ×1 at 0.0435 0.1554 0.6638
Volume 470.7 Å³ per formula unit, formation energy -11149 kJ/mol

### Li5Mn8B8O24
Space group P1 (No. 1), 45 atoms in the conventional cell
Cell: a = 5.190 Å, b = 8.965 Å, c = 10.071 Å, α = 91.81 °, β = 90.62 °, γ = 90.18 °
Li ×1 at 0.9378 0.9231 0.3214
Li ×1 at 0.8999 0.9295 0.8564
Li ×1 at 0.5865 0.5795 0.6021
Li ×1 at 0.4424 0.4103 0.3383
Li ×1 at 0.4147 0.4296 0.8292
Mn ×1 at 0.9280 0.2648 0.3726
Mn ×1 at 0.9309 0.5870 0.8660
Mn ×1 at 0.5487 0.9134 0.1195
Mn ×1 at 0.5673 0.2309 0.6177
Mn ×1 at 0.4253 0.7385 0.3631
Mn ×1 at 0.4008 0.0940 0.8732
Mn ×1 at 0.1051 0.4077 0.1114
Mn ×1 at 0.0820 0.7748 0.6167
B ×1 at 0.9203 0.5834 0.3790
B ×1 at 0.9085 0.2539 0.8676
B ×1 at 0.6137 0.2447 0.1391
B ×1 at 0.5663 0.9111 0.6358
B ×1 at 0.4147 0.0837 0.3606
B ×1 at 0.4200 0.7493 0.8783
B ×1 at 0.0725 0.7441 0.1128
B ×1 at 0.0780 0.4258 0.6218
O ×1 at 0.9230 0.8621 0.1399
O ×1 at 0.9351 0.3129 0.5590
O ×1 at 0.9735 0.6133 0.0513
O ×1 at 0.9391 0.5495 0.6744
O ×1 at 0.8686 0.2424 0.1882
O ×1 at 0.8168 0.9171 0.6710
O ×1 at 0.6642 0.5601 0.3970
O ×1 at 0.6553 0.2722 0.8271
O ×1 at 0.5506 0.9581 0.3107
O ×1 at 0.5428 0.8777 0.9310
O ×1 at 0.5596 0.2072 0.4040
O ×1 at 0.5538 0.6228 0.8528
O ×1 at 0.4740 0.3695 0.1523
O ×1 at 0.4626 0.7827 0.5736
O ×1 at 0.5164 0.1174 0.0776
O ×1 at 0.4061 0.0293 0.6661
O ×1 at 0.3322 0.7415 0.1511
O ×1 at 0.3372 0.4216 0.6338
O ×1 at 0.1567 0.0848 0.3687
O ×1 at 0.1610 0.7621 0.8447
O ×1 at 0.0800 0.4648 0.3394
O ×1 at 0.0595 0.3836 0.8947
O ×1 at 0.0303 0.7220 0.4047
O ×1 at 0.0175 0.1215 0.8869
Volume 468.3 Å³ per formula unit, formation energy -10414 kJ/mol

### Li3Mn4B4O12
Space group P1 (No. 1), 46 atoms in the conventional cell
Cell: a = 6.011 Å, b = 8.893 Å, c = 9.487 Å, α = 80.14 °, β = 80.56 °, γ = 72.51 °
Li ×1 at 0.0240 0.8715 0.7864
Li ×1 at 0.2977 0.3468 0.5353
Li ×1 at 0.9820 0.1334 0.2203
Li ×1 at 0.7012 0.6484 0.4623
Li ×1 at 0.2189 0.6314 0.9610
Li ×1 at 0.7897 0.3672 0.0317
Mn ×1 at 0.5342 0.4323 0.7221
Mn ×1 at 0.2227 0.0342 0.5225
Mn ×1 at 0.7636 0.9607 0.4770
Mn ×1 at 0.2823 0.9543 0.9729
Mn ×1 at 0.9669 0.5434 0.7679
Mn ×1 at 0.4684 0.5714 0.2697
Mn ×1 at 0.0306 0.4632 0.2265
Mn ×1 at 0.7089 0.0439 0.0474
B ×1 at 0.4970 0.7780 0.7155
B ×1 at 0.9759 0.2047 0.7786
B ×1 at 0.4792 0.2263 0.2817
B ×1 at 0.0076 0.7923 0.2236
B ×1 at 0.2254 0.7123 0.5275
B ×1 at 0.7883 0.2853 0.4727
B ×1 at 0.2791 0.2866 0.9854
B ×1 at 0.7441 0.7127 0.0176
O ×1 at 0.3561 0.7779 0.8427
O ×1 at 0.4847 0.9195 0.6223
O ×1 at 0.6231 0.2656 0.5832
O ×1 at 0.0807 0.8528 0.5849
O ×1 at 0.6078 0.8537 0.0671
O ×1 at 0.9650 0.0647 0.8663
O ×1 at 0.4619 0.0879 0.3655
O ×1 at 0.1148 0.2084 0.6494
O ×1 at 0.8844 0.7760 0.3535
O ×1 at 0.8447 0.3458 0.8305
O ×1 at 0.3466 0.3699 0.3229
O ×1 at 0.2179 0.5650 0.6008
O ×1 at 0.9932 0.9435 0.1419
O ×1 at 0.9505 0.1442 0.4210
O ×1 at 0.4391 0.1428 0.9516
O ×1 at 0.3814 0.7299 0.4110
O ×1 at 0.1090 0.2812 0.0991
O ×1 at 0.7904 0.4317 0.3976
O ×1 at 0.2874 0.4258 0.9004
O ×1 at 0.6499 0.6410 0.6702
O ×1 at 0.1552 0.6637 0.1594
O ×1 at 0.6446 0.2214 0.1595
O ×1 at 0.7231 0.5708 0.0957
O ×1 at 0.9010 0.7166 0.8975
Volume 236.6 Å³ per formula unit, formation energy -5394 kJ/mol

### Li5Mn3B4O12
Space group Pc (No. 7), 48 atoms in the conventional cell
Cell: a = 5.203 Å, b = 9.004 Å, c = 10.825 Å, β = 117.12 °
Li ×2 at 0.5011 0.7340 0.6650
Li ×2 at 0.4592 0.4255 0.6285
Li ×2 at 0.5413 0.9131 0.8743
Li ×2 at 0.5164 0.2418 0.8528
Li ×2 at 0.0321 0.2517 0.3547
Mn ×2 at 0.9802 0.0760 0.1238
Mn ×2 at 0.9410 0.7396 0.1080
Mn ×2 at 0.0327 0.5734 0.3817
B ×2 at 0.4619 0.0752 0.6261
B ×2 at 0.9641 0.4056 0.1299
B ×2 at 0.5385 0.5798 0.8811
B ×2 at 0.0332 0.9171 0.3650
O ×2 at 0.8467 0.0784 0.9259
O ×2 at 0.3118 0.4012 0.4110
O ×2 at 0.7043 0.7056 0.8859
O ×2 at 0.6092 0.4429 0.8495
O ×2 at 0.1047 0.0498 0.3210
O ×2 at 0.1327 0.7864 0.3410
O ×2 at 0.3779 0.9395 0.6559
O ×2 at 0.3471 0.2062 0.6382
O ×2 at 0.8360 0.2743 0.1397
O ×2 at 0.8590 0.5358 0.1580
O ×2 at 0.1902 0.5944 0.5979
O ×2 at 0.6787 0.9248 0.0851
Volume 225.7 Å³ per formula unit, formation energy -5719 kJ/mol